## Relaxed crystal structures (calculated, ±5 kJ/mol per atom)

### Na8Ta7VO24
Space group P1 (No. 1), 40 atoms in the conventional cell
Cell: a = 7.741 Å, b = 7.747 Å, c = 7.750 Å, α = 89.93 °, β = 89.96 °, γ = 89.89 °
Na ×1; neighbours 10 O at 2.36–3.02 Å
Na ×1; neighbours 10 O at 2.34–3.01 Å
Na ×1; neighbours 9 O at 2.37–3.02 Å
Na ×1; neighbours 12 O at 2.53–2.95 Å
Na ×1; neighbours 12 O at 2.52–2.95 Å
Na ×1; neighbours 10 O at 2.34–2.98 Å
Na ×1; neighbours 10 O at 2.34–3.03 Å
Na ×1; neighbours 10 O at 2.33–3.00 Å
Ta ×1; neighbours 6 O at 1.83–2.23 Å
Ta ×1; neighbours 6 O at 1.84–2.19 Å
Ta ×1; neighbours 6 O at 1.92–2.04 Å
Ta ×1; neighbours 6 O at 1.83–2.22 Å
Ta ×1; neighbours 6 O at 1.92–2.03 Å
Ta ×1; neighbours 6 O at 1.91–2.05 Å
Ta ×1; neighbours 6 O at 1.92–2.05 Å
V ×1; neighbours 6 O at 1.72–2.13 Å
O ×1; neighbours 1 Ta at 1.84 Å, 1 V at 2.13 Å, 4 Na at 2.43–2.90 Å
O ×1; neighbours 2 Ta at 1.94–2.01 Å, 3 Na at 2.38–2.91 Å
O ×1; neighbours 1 V at 1.72 Å, 1 Ta at 2.19 Å, 3 Na at 2.37–2.87 Å
O ×1; neighbours 2 Ta at 1.94–2.01 Å, 4 Na at 2.41–3.00 Å
O ×1; neighbours 2 Ta at 1.94–2.01 Å, 4 Na at 2.38–3.02 Å
O ×1; neighbours 2 Ta at 1.92–2.02 Å, 3 Na at 2.34–2.99 Å
O ×1; neighbours 2 Ta at 1.94–2.01 Å, 3 Na at 2.38–2.95 Å
O ×1; neighbours 2 Ta at 1.92–2.05 Å, 4 Na at 2.44–3.00 Å
O ×1; neighbours 1 Ta at 1.83 Å, 1 V at 2.11 Å, 3 Na at 2.38–2.88 Å
O ×1; neighbours 2 Ta at 1.93–2.01 Å, 3 Na at 2.34–2.88 Å
O ×1; neighbours 2 Ta at 1.94–2.02 Å, 4 Na at 2.48–2.91 Å
O ×1; neighbours 2 Ta at 1.92–2.04 Å, 3 Na at 2.40–2.99 Å
O ×1; neighbours 1 V at 1.72 Å, 1 Ta at 2.22 Å, 4 Na at 2.42–2.89 Å
O ×1; neighbours 2 Ta at 1.94–2.03 Å, 4 Na at 2.44–2.92 Å
O ×1; neighbours 2 Ta at 1.93–2.00 Å, 3 Na at 2.34–2.94 Å
O ×1; neighbours 2 Ta at 1.92–2.04 Å, 3 Na at 2.38–2.93 Å
O ×1; neighbours 1 Ta at 1.83 Å, 1 V at 2.10 Å, 3 Na at 2.36–2.88 Å
O ×1; neighbours 1 V at 1.72 Å, 1 Ta at 2.23 Å, 4 Na at 2.46–2.86 Å
O ×1; neighbours 2 Ta at 1.94–2.01 Å, 3 Na at 2.40–2.95 Å
O ×1; neighbours 2 Ta at 1.94–2.01 Å, 4 Na at 2.38–3.01 Å
O ×1; neighbours 2 Ta at 1.94–2.01 Å, 4 Na at 2.45–3.02 Å
O ×1; neighbours 2 Ta at 1.94–2.01 Å, 3 Na at 2.37–2.88 Å
O ×1; neighbours 2 Ta at 1.92–2.05 Å, 4 Na at 2.43–3.03 Å
O ×1; neighbours 2 Ta at 1.91–2.03 Å, 3 Na at 2.33–2.98 Å
Volume 464.8 Å³ per formula unit, formation energy -10887 kJ/mol

### ZnN4S2O8
Space group P-1 (No. 2), 15 atoms in the conventional cell
Cell: a = 5.071 Å, b = 5.767 Å, c = 8.425 Å, α = 83.78 °, β = 76.55 °, γ = 87.09 °
Zn ×1; neighbours 4 O at 2.02 Å, 2 N at 2.34 Å
S ×2; neighbours 4 O at 1.46–1.48 Å
N ×2; neighbours 1 N at 1.10 Å, 1 Zn at 2.34 Å
N ×2; neighbours 1 N at 1.10 Å
O ×2; neighbours 1 S at 1.46 Å, 1 Zn at 2.03 Å
O ×2; neighbours 1 S at 1.46 Å, 1 Zn at 2.02 Å
O ×2; neighbours 1 S at 1.48 Å
O ×2; neighbours 1 S at 1.48 Å
Volume 238.1 Å³ per formula unit, formation energy -1239 kJ/mol

### Li3Fe2C2P2O14
Space group P-1 (No. 2), 46 atoms in the conventional cell
Cell: a = 6.341 Å, b = 9.245 Å, c = 9.964 Å, α = 116.94 °, β = 90.81 °, γ = 90.98 °
Li ×2; neighbours 4 O at 1.90–2.08 Å
Li ×2; neighbours 4 O at 1.98–2.25 Å
Li ×2; neighbours 4 O at 1.90–2.08 Å
Fe ×2; neighbours 6 O at 1.80–2.09 Å
Fe ×2; neighbours 6 O at 1.90–2.14 Å
P ×2; neighbours 4 O at 1.51–1.56 Å
P ×2; neighbours 4 O at 1.51–1.54 Å
C ×2; neighbours 3 O at 1.26–1.30 Å
C ×2; neighbours 3 O at 1.22–1.33 Å
O ×2; neighbours 1 C at 1.29 Å, 1 Li at 1.99 Å, 1 Fe at 2.09 Å
O ×2; neighbours 1 C at 1.30 Å, 1 Li at 1.90 Å, 1 Fe at 2.14 Å
O ×2; neighbours 1 C at 1.22 Å, 1 Li at 1.93 Å
O ×2; neighbours 1 C at 1.28 Å, 1 Fe at 2.00 Å
O ×2; neighbours 1 C at 1.26 Å, 2 Li at 1.90–1.98 Å
O ×2; neighbours 1 C at 1.33 Å, 1 Fe at 1.89 Å
O ×2; neighbours 1 P at 1.54 Å, 1 Fe at 2.01 Å, 1 Li at 2.01 Å
O ×2; neighbours 1 P at 1.53 Å, 1 Fe at 1.96 Å, 1 Li at 2.25 Å
O ×2; neighbours 1 P at 1.54 Å, 1 Fe at 2.05 Å, 2 Li at 2.07 Å
O ×2; neighbours 1 P at 1.53 Å, 1 Fe at 1.95 Å, 1 Li at 2.05 Å
O ×2; neighbours 1 P at 1.54 Å, 1 Fe at 1.80 Å
O ×2; neighbours 1 P at 1.51 Å, 1 Fe at 1.90 Å
O ×2; neighbours 1 P at 1.51 Å, 1 Fe at 1.98 Å, 1 Li at 2.06 Å
O ×2; neighbours 1 P at 1.56 Å, 1 Fe at 1.93 Å, 1 Li at 2.08 Å
Volume 260.2 Å³ per formula unit, formation energy -4451 kJ/mol

### K2NdF5
Space group Pnma (No. 62), 32 atoms in the conventional cell
Cell: a = 10.726 Å, b = 7.490 Å, c = 6.581 Å
K ×8; neighbours 8 F at 2.65–2.84 Å
Nd ×4; neighbours 7 F at 2.27–2.35 Å
F ×4; neighbours 1 Nd at 2.30 Å, 4 K at 2.66–2.75 Å
F ×4; neighbours 1 Nd at 2.27 Å, 4 K at 2.78–2.84 Å
F ×4; neighbours 1 Nd at 2.27 Å, 4 K at 2.65–2.74 Å
F ×8; neighbours 2 Nd at 2.35 Å, 2 K at 2.70–2.77 Å
Volume 132.2 Å³ per formula unit, formation energy -2853 kJ/mol

### K2SrCdSb2
Space group Pmc2_1 (No. 26), 12 atoms in the conventional cell
Cell: a = 4.908 Å, b = 9.783 Å, c = 8.162 Å
K ×2; neighbours 5 Sb at 3.49–4.00 Å, 8 K at 3.65–4.91 Å, 2 Cd at 3.89–4.08 Å, 2 Sr at 4.42 Å
K ×2; neighbours 4 Sb at 3.33–3.47 Å, 6 K at 3.65–4.91 Å, 2 Cd at 3.87 Å, 2 Sr at 3.97–4.01 Å
Sr ×2; neighbours 6 Sb at 3.32–4.09 Å, 4 Cd at 3.51–3.95 Å, 4 K at 3.97–4.42 Å, 2 Sr at 4.18 Å
Cd ×2; neighbours 4 Sb at 2.92–3.07 Å, 4 Sr at 3.51–3.95 Å, 4 K at 3.87–4.08 Å
Sb ×2; neighbours 2 Cd at 2.92 Å, 2 Sr at 3.32–4.09 Å, 6 K at 3.33–4.00 Å
Sb ×2; neighbours 2 Cd at 2.99–3.07 Å, 3 K at 3.36–3.70 Å, 4 Sr at 3.37–3.44 Å
Volume 195.9 Å³ per formula unit, formation energy -426 kJ/mol

### Rb2PtS2
Space group Immm (No. 71), 10 atoms in the conventional cell
Cell: a = 3.624 Å, b = 7.235 Å, c = 9.724 Å
Rb ×4; neighbours 6 S at 3.33–3.37 Å
Pt ×2; neighbours 4 S at 2.37 Å
S ×4; neighbours 2 Pt at 2.37 Å, 6 Rb at 3.33–3.37 Å
Volume 127.5 Å³ per formula unit, formation energy -505 kJ/mol

### SrCaEuBiO6
Space group F-43m (No. 216), 40 atoms in the conventional cell
Cell: a = 8.496 Å
Sr ×4; neighbours 12 O at 3.00 Å
Ca ×4; neighbours 12 O at 3.00 Å
Eu ×4; neighbours 6 O at 2.20 Å
Bi ×4; neighbours 6 O at 2.04 Å
O ×24; neighbours 1 Bi at 2.04 Å, 1 Eu at 2.20 Å, 2 Ca at 3.00 Å, 2 Sr at 3.00 Å
Volume 153.3 Å³ per formula unit, formation energy -2298 kJ/mol
Same arrangement of atoms: NaPrZrNbO6, KSrGdWO6, NaBaCeMnO6, KPrVWO6

### Pb4AlSb3O13
Space group R3m (No. 160), 63 atoms in the conventional cell
Cell: a = 7.357 Å, c = 17.719 Å
Al ×3; neighbours 6 O at 1.93–1.97 Å
Sb ×9; neighbours 6 O at 1.94–2.00 Å
Pb ×3; neighbours 7 O at 2.25–2.61 Å
Pb ×9; neighbours 7 O at 2.30–2.64 Å
O ×9; neighbours 1 Sb at 1.95 Å, 1 Al at 1.97 Å, 2 Pb at 2.63 Å
O ×9; neighbours 2 Sb at 2.00 Å, 2 Pb at 2.56–2.60 Å
O ×9; neighbours 1 Al at 1.93 Å, 1 Sb at 1.94 Å, 2 Pb at 2.64 Å
O ×9; neighbours 2 Sb at 1.98 Å, 2 Pb at 2.56–2.61 Å
O ×3; neighbours 4 Pb at 2.25–2.30 Å
Volume 276.8 Å³ per formula unit, formation energy -3510 kJ/mol
Same arrangement of atoms: Pb4InSb3O13, Pb4FeSb3O13, Pb4ScSb3O13, Pb4RhSb3O13